Relaxed crystal structures (calculated, ±0.03 eV per atom)

### MgVO3
Space group Cmcm (No. 63), 20 atoms in the conventional cell
Cell: a = 5.274 Å, b = 10.029 Å, c = 5.224 Å
Mg ×4 at 0.0000 0.4274 0.7500; neighbours 5 O at 1.95–2.03 Å
V ×4 at 0.0000 0.0690 0.7500; neighbours 5 O at 1.64–1.94 Å
O ×8 at 0.7610 0.0000 0.5000; neighbours 2 V at 1.94 Å, 2 Mg at 2.03 Å
O ×4 at 0.0000 0.2329 0.7500; neighbours 1 V at 1.64 Å, 1 Mg at 1.95 Å
Volume 69.1 Å³ per formula unit, formation energy -13.91 eV per formula unit

### BaC2N2O2
Space group R-3c (No. 167), 126 atoms in the conventional cell
Cell: a = 7.072 Å, c = 40.059 Å
Ba ×12 at 0.6667 0.3333 0.4829; neighbours 6 O at 2.77–2.85 Å, 3 N at 2.96 Å
Ba ×6 at 0.6667 0.3333 0.5833; neighbours 6 O at 2.66 Å, 6 N at 3.63 Å
C ×36 at 0.0376 0.8350 0.4621; neighbours 1 O at 1.29 Å, 2 N at 1.35 Å
N ×36 at 0.8274 0.7887 0.4616; neighbours 2 C at 1.35 Å, 2 Ba at 2.96–3.63 Å
O ×36 at 0.6012 0.9294 0.4637; neighbours 1 C at 1.29 Å, 3 Ba at 2.66–2.85 Å
Volume 96.4 Å³ per formula unit, formation energy -9.47 eV per formula unit

Relaxed crystal structure (±3 kJ/mol per atom)

BeTi11O20
Space group P-1 (No. 2), 64 atoms in the conventional cell
Cell: a = 7.135 Å, b = 7.655 Å, c = 13.059 Å, α = 89.96 °, β = 86.57 °, γ = 74.76 °
Ti ×2 at 0.0067 0.0839 0.7954
Ti ×2 at 0.0379 0.5631 0.2860
Ti ×2 at 0.9962 0.7092 0.8721
Ti ×2 at 0.9946 0.8021 0.6282
Ti ×2 at 0.3214 0.0570 0.5795
Ti ×2 at 0.3069 0.2927 0.9170
Ti ×2 at 0.3131 0.4353 0.4821
Ti ×2 at 0.3381 0.5676 0.0706
Ti ×2 at 0.3630 0.3745 0.7112
Ti ×2 at 0.3112 0.7858 0.4140
Ti ×2 at 0.3148 0.9137 0.9836
Be ×2 at 0.3845 0.9922 0.2142
O ×2 at 0.1604 0.0995 0.2291
O ×2 at 0.1729 0.1705 0.0192
O ×2 at 0.1708 0.0417 0.4509
O ×2 at 0.1625 0.2689 0.7969
O ×2 at 0.1603 0.4553 0.1610
O ×2 at 0.1673 0.3807 0.3777
O ×2 at 0.1869 0.3322 0.6028
O ×2 at 0.1306 0.6098 0.7349
O ×2 at 0.1637 0.7467 0.3031
O ×2 at 0.1739 0.8227 0.0920
O ×2 at 0.1626 0.6784 0.5219
O ×2 at 0.1719 0.5392 0.9527
O ×2 at 0.1514 0.9599 0.6679
O ×2 at 0.1622 0.8824 0.8790
O ×2 at 0.4963 0.0453 0.8959
O ×2 at 0.4923 0.3159 0.0287
O ×2 at 0.5118 0.1088 0.6903
O ×2 at 0.4972 0.1758 0.4875
O ×2 at 0.5005 0.5307 0.3999
O ×2 at 0.4945 0.4013 0.8274
Volume 343.4 Å³ per formula unit, formation energy -9791 kJ/mol